Ti3Au polymorphs (calculated, ±7 meV/atom)

a) Pm-3m, 66.6 Å³ per formula unit, relative energy 103 meV/atom; a = 4.053 Å
   Ti (0.500, 0.000, 0.500): 8 Ti at 2.87 Å, 4 Au at 2.87 Å
   Au (0.000, 0.000, 0.000): 12 Ti at 2.87 Å
b) Pm-3n, 65.6 Å³ per formula unit, relative energy 0 meV/atom; a = 5.081 Å
   Ti (0.000, 0.750, 0.500): 10 Ti at 2.54–3.11 Å, 4 Au at 2.84 Å
   Au (0.000, 0.000, 0.000): 12 Ti at 2.84 Å

* * *

Ti3Ga polymorphs

a) Pm, 66.4 Å³ per formula unit, energy above the lowest 104 meV/atom
   Ti: 10 Ti at 2.78–2.99 Å, 2 Ga at 2.89 Å
   Ti: 10 Ti at 2.78–3.83 Å, 4 Ga at 2.79–2.84 Å
   Ti: 4 Ga at 2.80–2.96 Å, 10 Ti at 2.80–3.83 Å
   Ga: 10 Ti at 2.79–2.96 Å, 2 Ga at 2.92 Å

b) P6_3/mmc, 65.5 Å³ per formula unit, energy above the lowest 0 meV/atom
   Ti: 8 Ti at 2.80–2.92 Å, 4 Ga at 2.82–2.86 Å
   Ga: 12 Ti at 2.82–2.86 Å

c) I4/mmm, 65.7 Å³ per formula unit, energy above the lowest 15 meV/atom
   Ti: 12 Ti at 2.77–3.92 Å, 4 Ga at 2.90 Å
   Ti: 4 Ga at 2.77 Å, 12 Ti at 2.90–3.92 Å
   Ga: 12 Ti at 2.77–2.90 Å

d) Fm-3m, 65.4 Å³ per formula unit, energy above the lowest 150 meV/atom
   Ti: 10 Ti at 2.77–3.20 Å, 4 Ga at 2.77 Å
   Ti: 8 Ti at 2.77 Å, 6 Ga at 3.20 Å
   Ga: 14 Ti at 2.77–3.20 Å